# Crystal structures (calculated, from a machine-learned potential, ±0.05 eV/atom)

### Li3Mn4F19
Space group P-1 (No. 2), 52 atoms in the conventional cell
Cell: a = 5.540 Å, b = 11.288 Å, c = 11.436 Å, α = 66.78 °, β = 86.68 °, γ = 86.22 °
Li ×2 at 0.4248 0.8699 0.0728; neighbours 5 F at 1.90–2.12 Å
Li ×2 at 0.1237 0.2789 0.5521; neighbours 4 F at 1.83–2.05 Å
Li ×2 at 0.1004 0.5062 0.7963; neighbours 4 F at 1.83–1.98 Å
Mn ×2 at 0.8626 0.9669 0.2076; neighbours 6 F at 1.74–1.94 Å
Mn ×2 at 0.3819 0.5545 0.3712; neighbours 6 F at 1.73–1.94 Å
Mn ×2 at 0.1580 0.2761 0.0857; neighbours 6 F at 1.71–1.96 Å
Mn ×2 at 0.5294 0.8842 0.6207; neighbours 6 F at 1.69–1.95 Å
F ×2 at 0.6655 0.7988 0.5336; neighbours 1 Mn at 1.75 Å, 1 Li at 1.87 Å
F ×2 at 0.9690 0.0535 0.6614; neighbours 1 Mn at 1.74 Å
F ×2 at 0.6591 0.9819 0.0845; neighbours 1 Mn at 1.80 Å, 2 Li at 1.92–1.97 Å
F ×2 at 0.7681 0.8170 0.7350; neighbours 2 Mn at 1.82–1.95 Å
F ×2 at 0.6258 0.8244 0.9548; neighbours 1 Mn at 1.76 Å, 1 Li at 1.90 Å
F ×2 at 0.3961 0.6945 0.2345; neighbours 1 Mn at 1.73 Å, 1 Li at 2.12 Å
F ×2 at 0.3710 0.3872 0.0627; neighbours 1 Mn at 1.71 Å
F ×2 at 0.3853 0.4061 0.5319; neighbours 2 Mn at 1.93 Å, 1 Li at 2.05 Å
F ×2 at 0.2207 0.1947 0.7161; neighbours 1 Mn at 1.76 Å, 1 Li at 1.83 Å
F ×2 at 0.3767 0.5196 0.6878; neighbours 1 Mn at 1.77 Å, 1 Li at 1.89 Å
F ×2 at 0.9228 0.1425 0.1248; neighbours 2 Mn at 1.87–1.96 Å
F ×2 at 0.1549 0.6265 0.4427; neighbours 1 Mn at 1.78 Å, 1 Li at 1.83 Å
F ×2 at 0.1634 0.4837 0.3176; neighbours 1 Mn at 1.75 Å, 1 Li at 1.98 Å
F ×2 at 0.9414 0.3720 0.1351; neighbours 1 Mn at 1.78 Å, 1 Li at 1.83 Å
F ×2 at 0.3384 0.7661 0.7026; neighbours 1 Mn at 1.69 Å
F ×2 at 0.4159 0.9846 0.7078; neighbours 2 Mn at 1.84–1.94 Å
F ×2 at 0.8908 0.0773 0.8696; neighbours 1 Mn at 1.74 Å, 1 Li at 1.97 Å
F ×2 at 0.0596 0.3454 0.9287; neighbours 1 Mn at 1.76 Å, 1 Li at 1.87 Å
F ×2 at 0.3063 0.9648 0.4969; neighbours 2 Mn at 1.84–1.95 Å
Volume 327.7 Å³ per formula unit, formation energy −2.533 eV/atom

### CePt3Al2
Space group P6/mmm (No. 191), 6 atoms in the conventional cell
Cell: a = 5.561 Å, c = 3.947 Å
Ce ×1 at 0.0000 0.0000 0.0000; neighbours 6 Al at 3.21 Å, 12 Pt at 3.41 Å, 2 Ce at 3.95 Å
Al ×2 at 0.6667 0.3333 0.0000; neighbours 6 Pt at 2.54 Å, 3 Ce at 3.21 Å
Pt ×3 at 0.0000 0.5000 0.5000; neighbours 4 Al at 2.54 Å, 4 Pt at 2.78 Å, 4 Ce at 3.41 Å
Volume 105.7 Å³ per formula unit, formation energy −1.098 eV/atom
Same arrangement of atoms: LaPt3Ga2, LaRh3Ga2, EuAg3Al2, UCu3Al2